Crystal structures of NbTe4 (computed, ±3 kJ/mol)

1) P4/ncc, 143.2 Å³ per formula unit, relative energy 0.0 kJ/mol; a = 12.970 Å, c = 20.429 Å
   Nb: 8 Te at 2.80–2.97 Å, 2 Nb at 3.11–3.96 Å
   Te: 1 to 3 Te at 2.89–3.12 Å, 2 Nb at 2.80–2.97 Å

2) P4/mcc, 141.7 Å³ per formula unit, relative energy 5.0 kJ/mol; a = 6.486 Å, c = 6.739 Å
   Nb: 8 Te at 2.88 Å, 2 Nb at 3.37 Å
   Te: 2 Nb at 2.88 Å, 3 Te at 2.90–3.31 Å

Crystal structures of NbUO5 (±5 kJ/mol)

A) Pcca, 97.5 Å³ per formula unit, relative energy 0.0 kJ/mol
   U: 7 O at 2.05–2.38 Å
   Nb: 6 O at 1.76–2.33 Å
   O: 1 Nb at 2.01 Å, 2 U at 2.18–2.38 Å
   O: 2 Nb at 1.97 Å, 1 U at 2.35 Å
   O: 2 Nb at 1.76–2.33 Å
   O: 2 U at 2.05 Å
B) P222_1, 97.5 Å³ per formula unit, relative energy 0.3 kJ/mol
   U: 7 O at 2.05–2.38 Å
   Nb: 6 O at 1.76–2.33 Å
   O: 2 Nb at 1.97 Å, 1 U at 2.35 Å
   O: 2 U at 2.05 Å
   O: 1 Nb at 2.01 Å, 2 U at 2.18–2.38 Å
   O: 2 Nb at 1.76–2.33 Å

Crystal structures of NbVCN (±3 kJ/mol)

A) P4/mmm, 40.2 Å³ per formula unit, energy above the lowest 9.6 kJ/mol
   Nb: 2 N at 2.13 Å, 4 C at 2.17 Å
   V: 2 C at 2.13 Å, 4 N at 2.17 Å
   C: 2 V at 2.13 Å, 4 Nb at 2.17 Å
   N: 2 Nb at 2.13 Å, 4 V at 2.17 Å
B) R3m, 39.8 Å³ per formula unit, energy above the lowest 0.0 kJ/mol
   Nb: 3 C at 2.17 Å, 3 N at 2.20 Å
   V: 3 C at 2.05 Å, 3 N at 2.20 Å
   C: 3 V at 2.05 Å, 3 Nb at 2.17 Å
   N: 3 Nb at 2.20 Å, 3 V at 2.20 Å